Crystal structure (computed, machine-learned potential, ±3 kJ/mol per atom)

### Mo3WTe2S6
Space group P3m1 (No. 156), 12 atoms in the conventional cell
Cell: a = 3.231 Å, c = 33.731 Å
Te ×1 at 0.3333 0.6667 0.0365
Te ×1 at 0.3333 0.6667 0.1499
Mo ×1 at 0.0000 0.0000 0.0931
Mo ×1 at 0.0000 0.0000 0.4696
Mo ×1 at 0.3333 0.6667 0.2901
W ×1 at 0.3333 0.6667 0.6500
S ×1 at 0.0000 0.0000 0.3357
S ×1 at 0.0000 0.0000 0.6957
S ×1 at 0.3333 0.6667 0.4241
S ×1 at 0.3333 0.6667 0.5152
S ×1 at 0.0000 0.0000 0.2446
S ×1 at 0.0000 0.0000 0.6042
Volume 304.9 Å³ per formula unit, formation energy -818 kJ/mol